Relaxed crystal structures (computed, ±0.05 eV/atom)

### KSrMg6
Space group Pm (No. 6), 8 atoms in the conventional cell
Cell: a = 7.398 Å, b = 5.128 Å, c = 7.440 Å, β = 116.94 °
K ×1 at 0.7909 0.5000 0.2034; neighbours 10 Mg at 3.53–4.00 Å, 2 Sr at 4.00–4.02 Å
Sr ×1 at 0.3734 0.5000 0.6254; neighbours 12 Mg at 3.56–3.98 Å, 2 K at 4.00–4.02 Å
Mg ×1 at 0.8896 0.5000 0.7170; neighbours 7 Mg at 3.04–3.48 Å, 2 K at 3.55–4.00 Å, 2 Sr at 3.56–3.93 Å
Mg ×1 at 0.2789 0.5000 0.1114; neighbours 7 Mg at 3.04–3.49 Å, 2 K at 3.53–3.97 Å, 2 Sr at 3.56–3.98 Å
Mg ×1 at 0.7504 0.0000 0.8550; neighbours 5 Mg at 2.99–3.27 Å, 2 K at 3.56 Å, 2 Sr at 3.60 Å
Mg ×1 at 0.1437 0.0000 0.2516; neighbours 5 Mg at 2.99–3.28 Å, 2 K at 3.56 Å, 2 Sr at 3.59 Å
Mg ×1 at 0.5933 0.0000 0.4076; neighbours 6 Mg at 2.99–3.49 Å, 2 K at 3.61 Å, 2 Sr at 3.77 Å
Mg ×1 at 0.1797 0.0000 0.8285; neighbours 6 Mg at 3.18–3.28 Å, 2 Sr at 3.59 Å
Volume 251.6 Å³ per formula unit, formation energy 0.151 eV/atom

### MgH12Cl2O12
Space group P2_1/c (No. 14), 54 atoms in the conventional cell
Cell: a = 6.383 Å, b = 6.454 Å, c = 13.732 Å, β = 100.33 °
Mg ×2 at 0.0000 0.5000 0.5000; neighbours 6 O at 2.04–2.07 Å
H ×4 at 0.5876 0.4756 0.4202; neighbours 1 O at 0.97 Å
H ×4 at 0.6529 0.7106 0.4158; neighbours 1 O at 0.97 Å
H ×4 at 0.8305 0.1167 0.4696; neighbours 1 O at 0.97 Å
H ×4 at 0.8385 0.6535 0.6517; neighbours 1 O at 0.97 Å
H ×4 at 0.0739 0.5930 0.6991; neighbours 1 O at 0.97 Å
H ×4 at 0.8280 0.1679 0.5797; neighbours 1 O at 0.97 Å
Cl ×4 at 0.5279 0.5574 0.1962; neighbours 3 O at 1.48 Å
O ×4 at 0.7031 0.4072 0.1920; neighbours 1 Cl at 1.49 Å
O ×4 at 0.3311 0.4655 0.1388; neighbours 1 Cl at 1.48 Å
O ×4 at 0.5744 0.7449 0.1413; neighbours 1 Cl at 1.48 Å
O ×4 at 0.6905 0.5789 0.4484; neighbours 2 H at 0.97 Å, 1 Mg at 2.04 Å
O ×4 at 0.9658 0.5829 0.6400; neighbours 2 H at 0.97 Å, 1 Mg at 2.04 Å
O ×4 at 0.8943 0.2050 0.5240; neighbours 2 H at 0.97 Å, 1 Mg at 2.07 Å
Volume 278.3 Å³ per formula unit, formation energy -0.999 eV/atom

### Na2CoP2O7
Space group P-1 (No. 2), 24 atoms in the conventional cell
Cell: a = 5.579 Å, b = 7.055 Å, c = 9.056 Å, α = 104.61 °, β = 97.29 °, γ = 112.52 °
Na ×2 at 0.0086 0.2412 0.5709; neighbours 7 O at 2.27–2.68 Å
Na ×2 at 0.2655 0.5710 0.9410; neighbours 6 O at 2.29–2.55 Å
Co ×2 at 0.5487 0.7749 0.6971; neighbours 4 O at 1.94–1.99 Å
P ×2 at 0.5915 0.3413 0.6836; neighbours 4 O at 1.49–1.62 Å
P ×2 at 0.2090 0.0197 0.7877; neighbours 4 O at 1.48–1.65 Å
O ×2 at 0.4500 0.4877 0.7231; neighbours 1 P at 1.53 Å, 1 Co at 1.97 Å, 2 Na at 2.37 Å
O ×2 at 0.6592 0.3271 0.5250; neighbours 1 P at 1.52 Å, 1 Co at 1.99 Å, 1 Na at 2.27 Å
O ×2 at 0.3554 0.1023 0.6534; neighbours 2 P at 1.62–1.65 Å, 2 Na at 2.59–2.61 Å
O ×2 at 0.8235 0.3804 0.8081; neighbours 1 P at 1.49 Å, 3 Na at 2.29–2.63 Å
O ×2 at 0.9185 0.9136 0.6877; neighbours 1 P at 1.54 Å, 1 Co at 1.94 Å, 2 Na at 2.48–2.68 Å
O ×2 at 0.2802 0.2111 0.9285; neighbours 1 P at 1.48 Å, 2 Na at 2.35–2.55 Å
O ×2 at 0.3058 0.8523 0.8103; neighbours 1 P at 1.52 Å, 1 Co at 1.96 Å, 1 Na at 2.51 Å
Volume 154.3 Å³ per formula unit, formation energy -2.339 eV/atom

### SrRhO3
Space group I4/mcm (No. 140), 20 atoms in the conventional cell
Cell: a = 5.488 Å, c = 7.896 Å
Sr ×4 at 0.5000 0.0000 0.2500; neighbours 12 O at 2.48–3.09 Å
Rh ×4 at 0.0000 0.0000 0.5000; neighbours 6 O at 1.97 Å
O ×8 at 0.6937 0.1937 0.0000; neighbours 2 Rh at 1.99 Å, 4 Sr at 2.48–3.09 Å
O ×4 at 0.5000 0.5000 0.2500; neighbours 2 Rh at 1.97 Å, 4 Sr at 2.74 Å
Volume 59.5 Å³ per formula unit, formation energy -1.767 eV/atom
Same arrangement of atoms: CsPbBr3, BaTbO3, SrHfO3, SrSnO3